## Relaxed crystal structure (calculated, ±0.05 eV per atom)

Ni10Sn5P3
Space group P-1 (No. 2), 36 atoms in the conventional cell
Cell: a = 6.376 Å, b = 8.276 Å, c = 10.243 Å, α = 73.47 °, β = 84.32 °, γ = 82.59 °
Ni ×2; neighbours 2 P at 2.20–2.26 Å, 4 Sn at 2.53–3.02 Å, 4 Ni at 2.53–2.80 Å
Ni ×2; neighbours 2 P at 2.20–2.24 Å, 3 Sn at 2.53–2.71 Å, 7 Ni at 2.57–2.92 Å
Ni ×2; neighbours 1 P at 2.19 Å, 5 Sn at 2.52–2.69 Å, 3 Ni at 2.59–2.61 Å
Ni ×2; neighbours 1 P at 2.26 Å, 3 Ni at 2.53–2.63 Å, 5 Sn at 2.55–2.63 Å
Ni ×2; neighbours 2 P at 2.21 Å, 5 Ni at 2.59–2.93 Å, 4 Sn at 2.64–2.79 Å
Ni ×2; neighbours 3 P at 2.21–2.44 Å, 6 Ni at 2.57–2.99 Å, 2 Sn at 2.73–2.76 Å
Ni ×2; neighbours 2 P at 2.22–2.28 Å, 4 Ni at 2.53–2.99 Å, 4 Sn at 2.55–2.84 Å
Ni ×1; neighbours 2 P at 2.22 Å, 4 Sn at 2.60–2.63 Å, 4 Ni at 2.66–2.70 Å
Ni ×2; neighbours 2 P at 2.19–2.22 Å, 3 Sn at 2.57–2.67 Å, 7 Ni at 2.57–2.92 Å
Ni ×2; neighbours 3 P at 2.20–2.35 Å, 6 Ni at 2.57–2.80 Å, 2 Sn at 2.75–2.77 Å
Ni ×1; neighbours 2 P at 2.35 Å, 4 Ni at 2.53–2.74 Å, 4 Sn at 2.63 Å
Sn ×2; neighbours 7 Ni at 2.57–2.75 Å, 2 Sn at 3.21 Å
Sn ×2; neighbours 7 Ni at 2.55–2.84 Å, 4 Sn at 3.21–3.37 Å
Sn ×2; neighbours 7 Ni at 2.52–3.02 Å, 3 Sn at 3.08–3.30 Å
Sn ×2; neighbours 8 Ni at 2.53–2.77 Å, 2 Sn at 3.37–3.45 Å
Sn ×2; neighbours 7 Ni at 2.62–2.76 Å, 4 Sn at 3.25–3.45 Å
P ×2; neighbours 7 Ni at 2.20–2.44 Å
P ×2; neighbours 7 Ni at 2.20–2.35 Å
P ×2; neighbours 6 Ni at 2.19–2.22 Å
Volume 256.4 Å³ per formula unit, formation energy -7.81 eV per formula unit